Relaxed crystal structures (computed, machine-learned potential, ±0.07 eV per atom)

### UB12
Space group Fm-3m (No. 225), 52 atoms in the conventional cell
Cell: a = 7.434 Å
U ×4 at 0.5000 0.0000 0.0000; neighbours 24 B at 2.76 Å
B ×48 at 0.6697 0.5000 0.1697; neighbours 5 B at 1.69–1.78 Å, 2 U at 2.76 Å
Volume 102.7 Å³ per formula unit, formation energy -3.69 eV per formula unit

---

### UVB4
Space group Pbam (No. 55), 24 atoms in the conventional cell
Cell: a = 5.911 Å, b = 11.441 Å, c = 3.517 Å
U ×4 at 0.1255 0.3493 0.0000; neighbours 14 B at 2.62–2.75 Å, 4 V at 3.03–3.07 Å, 5 U at 3.52–3.75 Å
V ×4 at 0.1283 0.0846 0.0000; neighbours 10 B at 2.31–2.33 Å, 3 V at 2.46–3.52 Å, 4 U at 3.03–3.07 Å
B ×4 at 0.2858 0.1869 0.5000; neighbours 3 B at 1.77–1.84 Å, 2 V at 2.31 Å, 4 U at 2.70–2.73 Å
B ×4 at 0.3656 0.0328 0.5000; neighbours 3 B at 1.74–1.82 Å, 2 V at 2.33 Å, 4 U at 2.70–2.74 Å
B ×4 at 0.3853 0.4532 0.5000; neighbours 3 B at 1.73–1.75 Å, 4 V at 2.31 Å, 2 U at 2.62 Å
B ×4 at 0.4740 0.3076 0.5000; neighbours 3 B at 1.75–1.84 Å, 2 V at 2.33 Å, 4 U at 2.67–2.75 Å
Volume 59.5 Å³ per formula unit, formation energy -4.41 eV per formula unit